Crystal structures (computed, from a machine-learned potential, ±0.05 eV per atom)

### CoSn2O6F6
Space group P1 (No. 1), 15 atoms in the conventional cell
Cell: a = 5.325 Å, b = 6.287 Å, c = 6.549 Å, α = 110.73 °, β = 110.73 °, γ = 94.94 °
Co ×1 at 0.9889 0.0017 0.0024; neighbours 6 O at 1.71–1.94 Å
Sn ×1 at 0.6762 0.4187 0.8240; neighbours 4 F at 1.90–2.11 Å, 2 O at 2.06 Å
Sn ×1 at 0.3228 0.5815 0.1754; neighbours 4 F at 1.90–2.10 Å, 2 O at 2.07 Å
O ×1 at 0.9366 0.1334 0.2679; neighbours 1 Co at 1.78 Å
O ×1 at 0.0837 0.8784 0.7549; neighbours 1 Co at 1.80 Å
O ×1 at 0.6373 0.9248 0.8471; neighbours 1 Co at 1.71 Å
O ×1 at 0.3622 0.0633 0.1329; neighbours 1 Co at 1.81 Å
O ×1 at 0.0088 0.2805 0.9409; neighbours 1 Co at 1.93 Å, 2 Sn at 2.06 Å
O ×1 at 0.9891 0.7199 0.0608; neighbours 1 Co at 1.94 Å, 2 Sn at 2.07 Å
F ×1 at 0.7459 0.4665 0.5755; neighbours 1 Sn at 1.91 Å
F ×1 at 0.2527 0.5357 0.4249; neighbours 1 Sn at 1.91 Å
F ×1 at 0.3887 0.5988 0.8828; neighbours 2 Sn at 2.04–2.10 Å
F ×1 at 0.6078 0.3966 0.1153; neighbours 2 Sn at 2.05–2.11 Å
F ×1 at 0.3768 0.1502 0.6193; neighbours 1 Sn at 1.90 Å
F ×1 at 0.6225 0.8498 0.3761; neighbours 1 Sn at 1.90 Å
Volume 186.1 Å³ per formula unit, formation energy -16.82 eV per formula unit

### BaSrPrTiO6
Space group P-1 (No. 2), 20 atoms in the conventional cell
Cell: a = 5.847 Å, b = 5.848 Å, c = 8.243 Å, α = 90.10 °, β = 90.02 °, γ = 90.43 °
Ba ×2 at 0.5052 0.4943 0.7501; neighbours 12 O at 2.78–3.32 Å
Sr ×2 at 0.0062 0.9916 0.7502; neighbours 12 O at 2.62–3.24 Å
Pr ×1 at 0.0000 0.5000 0.0000; neighbours 6 O at 2.19 Å
Pr ×1 at 0.5000 0.0000 0.5000; neighbours 6 O at 2.20 Å
Ti ×1 at 0.5000 0.0000 0.0000; neighbours 6 O at 1.96 Å
Ti ×1 at 0.0000 0.5000 0.5000; neighbours 6 O at 1.96 Å
O ×2 at 0.2437 0.7846 0.0382; neighbours 1 Ti at 1.98 Å, 1 Pr at 2.21 Å, 2 Sr at 2.63–3.01 Å, 2 Ba at 2.81–3.30 Å
O ×2 at 0.2533 0.2812 0.4992; neighbours 1 Ti at 1.96 Å, 1 Pr at 2.20 Å, 2 Ba at 2.81 Å, 2 Sr at 3.00–3.04 Å
O ×2 at 0.2785 0.2508 0.0026; neighbours 1 Ti at 1.96 Å, 1 Pr at 2.19 Å, 2 Ba at 2.82–2.85 Å, 2 Sr at 2.99–3.02 Å
O ×2 at 0.2129 0.7588 0.4619; neighbours 1 Ti at 1.98 Å, 1 Pr at 2.21 Å, 2 Sr at 2.62–3.00 Å, 2 Ba at 2.83–3.32 Å
O ×2 at 0.4524 0.9699 0.7642; neighbours 1 Ti at 1.97 Å, 1 Pr at 2.20 Å, 2 Sr at 2.62–3.24 Å, 2 Ba at 2.80–3.08 Å
O ×2 at 0.0326 0.5450 0.7358; neighbours 1 Ti at 1.97 Å, 1 Pr at 2.20 Å, 2 Sr at 2.62–3.24 Å, 2 Ba at 2.78–3.10 Å
Volume 140.9 Å³ per formula unit, formation energy -33.08 eV per formula unit

### Li4V2SiO8
Space group P2_1/c (No. 14), 60 atoms in the conventional cell
Cell: a = 8.107 Å, b = 10.692 Å, c = 8.104 Å, β = 103.74 °
Li ×4 at 0.6014 0.6691 0.0956; neighbours 4 O at 1.94–1.98 Å
Li ×4 at 0.6721 0.1650 0.1739; neighbours 4 O at 1.96–2.02 Å
Li ×4 at 0.1385 0.3380 0.1585; neighbours 4 O at 1.95–1.98 Å
Li ×4 at 0.4583 0.4204 0.2159; neighbours 4 O at 1.90–2.00 Å
V ×4 at 0.7653 0.4126 0.0520; neighbours 4 O at 1.70–1.90 Å
V ×4 at 0.2926 0.0860 0.0334; neighbours 4 O at 1.71–1.89 Å
Si ×4 at 0.0856 0.8343 0.0731; neighbours 4 O at 1.63 Å
O ×4 at 0.7779 0.0822 0.0002; neighbours 1 Si at 1.64 Å, 1 V at 1.89 Å, 1 Li at 2.02 Å
O ×4 at 0.5983 0.3340 0.0968; neighbours 1 V at 1.70 Å, 3 Li at 1.90–1.96 Å
O ×4 at 0.9443 0.3870 0.2476; neighbours 1 Si at 1.63 Å, 1 V at 1.90 Å, 1 Li at 1.95 Å
O ×4 at 0.2574 0.4363 0.0177; neighbours 1 V at 1.71 Å, 3 Li at 1.96–2.00 Å
O ×4 at 0.6664 0.8427 0.1408; neighbours 1 V at 1.71 Å, 3 Li at 1.90–1.98 Å
O ×4 at 0.0978 0.1690 0.0645; neighbours 1 Si at 1.63 Å, 1 V at 1.88 Å, 1 Li at 1.96 Å
O ×4 at 0.1603 0.6923 0.1031; neighbours 1 Si at 1.63 Å, 1 V at 1.89 Å, 1 Li at 2.01 Å
O ×4 at 0.4588 0.0865 0.2120; neighbours 1 V at 1.73 Å, 3 Li at 1.94–2.01 Å
Volume 170.6 Å³ per formula unit, formation energy -38.55 eV per formula unit

### Zr2TiAl
Space group Fm-3m (No. 225), 16 atoms in the conventional cell
Cell: a = 6.795 Å
Zr ×8 at 0.2500 0.2500 0.2500; neighbours 4 Al at 2.94 Å, 4 Ti at 2.94 Å, 6 Zr at 3.40 Å
Ti ×4 at 0.0000 0.5000 0.5000; neighbours 8 Zr at 2.94 Å, 6 Al at 3.40 Å
Al ×4 at 0.5000 0.0000 0.0000; neighbours 8 Zr at 2.94 Å, 6 Ti at 3.40 Å
Volume 78.5 Å³ per formula unit, formation energy -0.58 eV per formula unit

### BaCuAs2O7
Space group P2_1/c (No. 14), 44 atoms in the conventional cell
Cell: a = 5.725 Å, b = 8.426 Å, c = 14.113 Å, β = 112.74 °
Ba ×4 at 0.0024 0.8483 0.2865; neighbours 9 O at 2.62–2.98 Å
Cu ×4 at 0.3296 0.8595 0.6201; neighbours 5 O at 1.93–2.37 Å
As ×4 at 0.5966 0.9665 0.8450; neighbours 4 O at 1.65–1.74 Å
As ×4 at 0.3364 0.1831 0.5075; neighbours 4 O at 1.65–1.75 Å
O ×4 at 0.3043 0.0927 0.6083; neighbours 1 As at 1.68 Å, 1 Cu at 1.97 Å, 1 Ba at 2.75 Å
O ×4 at 0.6308 0.1485 0.5124; neighbours 1 As at 1.69 Å, 1 Cu at 1.97 Å, 1 Ba at 2.80 Å
O ×4 at 0.0970 0.1589 0.3960; neighbours 1 As at 1.65 Å, 1 Cu at 2.37 Å, 2 Ba at 2.89–2.98 Å
O ×4 at 0.3307 0.3863 0.5336; neighbours 2 As at 1.74–1.75 Å
O ×4 at 0.6657 0.1241 0.2371; neighbours 1 As at 1.68 Å, 1 Cu at 2.01 Å, 2 Ba at 2.79–2.93 Å
O ×4 at 0.8415 0.9407 0.8127; neighbours 1 As at 1.65 Å, 2 Ba at 2.62–2.68 Å
O ×4 at 0.4885 0.8464 0.1489; neighbours 1 As at 1.66 Å, 1 Cu at 1.93 Å, 1 Ba at 2.83 Å
Volume 157.0 Å³ per formula unit, formation energy -20.57 eV per formula unit

### RbNaMg14O15
Space group Pmm2 (No. 25), 31 atoms in the conventional cell
Cell: a = 4.332 Å, b = 8.665 Å, c = 8.373 Å
Rb ×1 at 0.5000 0.5000 0.5965; neighbours 11 O at 2.32–3.73 Å
Na ×1 at 0.5000 0.0000 0.0007; neighbours 6 O at 2.13–2.40 Å
Mg ×1 at 0.5000 0.5000 0.0249; neighbours 5 O at 1.89–2.19 Å
Mg ×1 at 0.5000 0.0000 0.4904; neighbours 6 O at 1.97–2.17 Å
Mg ×2 at 0.0000 0.2485 0.9964; neighbours 6 O at 2.07–2.19 Å
Mg ×2 at 0.0000 0.2455 0.4922; neighbours 6 O at 2.08–2.21 Å
Mg ×1 at 0.0000 0.0000 0.7463; neighbours 6 O at 2.03–2.27 Å
Mg ×1 at 0.0000 0.5000 0.7576; neighbours 4 O at 1.95–2.17 Å
Mg ×1 at 0.0000 0.0000 0.2406; neighbours 6 O at 2.11–2.17 Å
Mg ×1 at 0.0000 0.5000 0.2613; neighbours 6 O at 1.98–2.27 Å
Mg ×2 at 0.5000 0.2169 0.7470; neighbours 5 O at 1.88–2.20 Å
Mg ×2 at 0.5000 0.2512 0.2559; neighbours 6 O at 2.06–2.34 Å
O ×1 at 0.5000 0.0000 0.7364; neighbours 5 Mg at 1.88–2.17 Å, 1 Na at 2.21 Å
O ×1 at 0.5000 0.0000 0.2547; neighbours 5 Mg at 1.97–2.18 Å, 1 Na at 2.13 Å
O ×1 at 0.5000 0.5000 0.2510; neighbours 5 Mg at 1.89–2.17 Å, 1 Rb at 2.89 Å
O ×2 at 0.0000 0.2625 0.7432; neighbours 6 Mg at 2.06–2.27 Å, 2 Rb at 3.23 Å
O ×2 at 0.0000 0.2507 0.2437; neighbours 6 Mg at 2.07–2.17 Å
O ×1 at 0.0000 0.0000 0.9885; neighbours 4 Mg at 2.03–2.15 Å, 2 Na at 2.17 Å
O ×1 at 0.0000 0.5000 0.9903; neighbours 6 Mg at 1.95–2.27 Å
O ×1 at 0.0000 0.0000 0.4995; neighbours 6 Mg at 2.07–2.17 Å
O ×1 at 0.0000 0.5000 0.4979; neighbours 4 Mg at 1.98–2.21 Å, 2 Rb at 2.32 Å
O ×2 at 0.5000 0.2764 0.9774; neighbours 5 Mg at 1.98–2.34 Å, 1 Na at 2.40 Å, 1 Rb at 3.73 Å
O ×2 at 0.5000 0.2304 0.5010; neighbours 5 Mg at 2.00–2.17 Å, 1 Rb at 2.47 Å
Volume 314.3 Å³ per formula unit, formation energy -84.29 eV per formula unit